Crystal structure (calculated, ±0.03 eV/atom)

Co2NiO6
Space group C2/m (No. 12), 18 atoms in the conventional cell
Cell: a = 11.923 Å, b = 2.791 Å, c = 5.400 Å, β = 100.40 °
Co ×4 at 0.3335 0.0000 0.1672; neighbours 6 O at 1.86 Å
Ni ×2 at 0.0000 0.0000 0.5000; neighbours 6 O at 1.86 Å
O ×4 at 0.8420 0.0000 0.3990; neighbours 1 Ni at 1.86 Å, 2 Co at 1.87 Å
O ×4 at 0.0077 0.5000 0.7319; neighbours 2 Ni at 1.87 Å, 1 Co at 1.87 Å
O ×4 at 0.1749 0.0000 0.0645; neighbours 3 Co at 1.86 Å
Volume 88.4 Å³ per formula unit, formation energy -0.863 eV/atom